Relaxed crystal structures (calculated, from a machine-learned potential, ±0.7 kcal/mol per atom)

Li2BeF4
Space group R-3 (No. 148), 126 atoms in the conventional cell
Cell: a = 13.213 Å, c = 8.829 Å
Li ×18 at 0.8582 0.5408 0.4183
Li ×18 at 0.1938 0.2142 0.4180
Be ×18 at 0.1966 0.2117 0.7506
F ×18 at 0.2095 0.0819 0.3933
F ×18 at 0.4621 0.8712 0.5631
F ×18 at 0.6516 0.9900 0.4180
F ×18 at 0.2156 0.1049 0.7484
Volume 74.2 Å³ per formula unit, formation energy -548 kcal/mol
Same arrangement of atoms: Li2SeO4, Zn2SiO4, Li2WO4, Zn2GeO4

Na2LiBe2F7
Space group P-42_1m (No. 113), 24 atoms in the conventional cell
Cell: a = 7.518 Å, c = 4.782 Å
Na ×4 at 0.3336 0.1664 0.4938
Li ×2 at 0.0000 0.0000 0.0000
Be ×4 at 0.3587 0.8587 0.9305
F ×8 at 0.0837 0.1840 0.2072
F ×2 at 0.5000 0.0000 0.8181
F ×4 at 0.8581 0.6419 0.7543
Volume 135.1 Å³ per formula unit, formation energy -932 kcal/mol
Same arrangement of atoms: Be2Er2SiO7, Ba2ZnGe2O7, Be2Tm2GeO7, Be2Er2GeO7


Relaxed crystal structures (±0.03 eV/atom)

### RbLi2Be2F7
Space group P2_1/c (No. 14), 48 atoms in the conventional cell
Cell: a = 12.171 Å, b = 4.878 Å, c = 9.934 Å, β = 90.26 °
Rb ×4; neighbours 12 F at 2.87–3.58 Å
Li ×4; neighbours 4 F at 1.81–1.86 Å
Li ×4; neighbours 4 F at 1.81–1.85 Å
Be ×4; neighbours 4 F at 1.52–1.59 Å
Be ×4; neighbours 4 F at 1.52–1.58 Å
F ×4; neighbours 1 Be at 1.54 Å, 2 Li at 1.84 Å, 1 Rb at 3.44 Å
F ×4; neighbours 1 Be at 1.52 Å, 1 Li at 1.81 Å, 2 Rb at 2.94–3.08 Å
F ×4; neighbours 1 Be at 1.52 Å, 1 Li at 1.81 Å, 2 Rb at 2.87–3.25 Å
F ×4; neighbours 1 Be at 1.53 Å, 1 Li at 1.82 Å, 2 Rb at 2.99–3.01 Å
F ×4; neighbours 2 Be at 1.58 Å, 2 Rb at 2.96–3.42 Å
F ×4; neighbours 1 Be at 1.53 Å, 1 Li at 1.82 Å, 2 Rb at 3.03 Å
F ×4; neighbours 1 Be at 1.55 Å, 2 Li at 1.84–1.86 Å, 1 Rb at 3.58 Å
Volume 147.4 Å³ per formula unit, formation energy -3.424 eV/atom

### BeLuNF6
Space group P2_1/m (No. 11), 18 atoms in the conventional cell
Cell: a = 6.595 Å, b = 5.677 Å, c = 7.491 Å, β = 115.07 °
Lu ×2; neighbours 8 F at 2.08–2.43 Å, 1 N at 3.14 Å
Be ×2; neighbours 4 F at 1.53–1.55 Å
N ×2; neighbours 1 Lu at 3.14 Å
F ×4; neighbours 1 Be at 1.55 Å, 1 Lu at 2.08 Å
F ×2; neighbours 1 Be at 1.53 Å, 1 Lu at 2.12 Å
F ×4; neighbours 2 Lu at 2.41 Å
F ×2; neighbours 1 Be at 1.53 Å, 1 Lu at 2.13 Å
Volume 127.0 Å³ per formula unit, formation energy -2.603 eV/atom

### RbBeLuF6
Space group P2_1/m (No. 11), 18 atoms in the conventional cell
Cell: a = 6.368 Å, b = 5.729 Å, c = 7.068 Å, β = 113.89 °
Rb ×2; neighbours 14 F at 2.79–3.52 Å
Lu ×2; neighbours 8 F at 2.20–2.31 Å
Be ×2; neighbours 4 F at 1.53–1.55 Å
F ×4; neighbours 1 Be at 1.55 Å, 1 Lu at 2.20 Å, 2 Rb at 2.95–3.13 Å
F ×2; neighbours 1 Be at 1.53 Å, 1 Lu at 2.24 Å, 3 Rb at 3.22–3.52 Å
F ×4; neighbours 2 Lu at 2.21 Å, 2 Rb at 2.79–2.84 Å
F ×2; neighbours 1 Be at 1.55 Å, 1 Lu at 2.31 Å, 3 Rb at 2.96–3.26 Å
Volume 117.9 Å³ per formula unit, formation energy -3.889 eV/atom

### Mg2Be3N2F12
Space group P1 (No. 1), 76 atoms in the conventional cell
Cell: a = 9.964 Å, b = 9.981 Å, c = 10.122 Å, α = 86.10 °, β = 85.10 °, γ = 84.39 °
Mg: neighbours 4 to 6 F at 1.84–2.44 Å
Be: neighbours 3 to 4 F at 1.44–1.70 Å
N: neighbours 0 to 2 F at 1.32–1.36 Å
F: neighbours 0 to 2 Be at 1.44–1.70 Å, 0 to 1 Mg at 1.84–2.44 Å, 0 to 1 N at 1.32–1.36 Å
Volume 249.1 Å³ per formula unit, formation energy -2.557 eV/atom

### Rb2Mg2Be3F12
Space group P2_13 (No. 198), 76 atoms in the conventional cell
Cell: a = 9.890 Å
Rb ×4; neighbours 15 F at 2.86–3.60 Å
Rb ×4; neighbours 15 F at 2.89–3.46 Å
Mg ×4; neighbours 6 F at 1.96–1.98 Å
Mg ×4; neighbours 6 F at 1.97 Å
Be ×12; neighbours 4 F at 1.53–1.55 Å
F ×12; neighbours 1 Be at 1.54 Å, 1 Mg at 1.97 Å, 2 Rb at 2.86–3.46 Å
F ×12; neighbours 1 Be at 1.55 Å, 1 Mg at 1.98 Å, 3 Rb at 3.11–3.18 Å
F ×12; neighbours 1 Be at 1.55 Å, 1 Mg at 1.97 Å, 3 Rb at 2.92–3.49 Å
F ×12; neighbours 1 Be at 1.53 Å, 1 Mg at 1.96 Å, 2 Rb at 2.89–3.60 Å
Volume 241.9 Å³ per formula unit, formation energy -3.628 eV/atom
Same arrangement of atoms: Cs2Ca2Be3F12, Rb2Mg2S3O12, Rb2Fe2S3O12, Cs2Ni2Mo3O12

### Tl2Be3Mn2F12
Space group P2_13 (No. 198), 76 atoms in the conventional cell
Cell: a = 10.184 Å
Mn ×4; neighbours 6 F at 2.09 Å
Mn ×4; neighbours 6 F at 2.10 Å
Be ×12; neighbours 4 F at 1.53 Å
Tl ×4; neighbours 3 F at 2.87 Å
Tl ×4; neighbours 3 F at 2.93 Å
F ×12; neighbours 1 Be at 1.54 Å, 1 Mn at 2.10 Å, 1 Tl at 2.87 Å
F ×12; neighbours 1 Be at 1.54 Å, 1 Mn at 2.10 Å
F ×12; neighbours 1 Be at 1.54 Å, 1 Mn at 2.11 Å
F ×12; neighbours 1 Be at 1.53 Å, 1 Mn at 2.09 Å, 1 Tl at 2.93 Å
Volume 264.0 Å³ per formula unit, formation energy -3.036 eV/atom

### BeN2F4
Space group P1 (No. 1), 28 atoms in the conventional cell
Cell: a = 4.337 Å, b = 7.209 Å, c = 11.904 Å, α = 90.02 °, β = 94.57 °, γ = 90.01 °
Be ×1; neighbours 4 F at 1.56 Å
Be ×1; neighbours 4 F at 1.56 Å
Be ×1; neighbours 4 F at 1.56 Å
Be ×1; neighbours 4 F at 1.56 Å
N ×1; neighbours 1 N at 1.22 Å, 1 F at 1.38 Å
N ×1; neighbours 1 N at 1.22 Å, 1 F at 1.38 Å
N ×1; neighbours 1 N at 1.23 Å, 1 F at 1.38 Å
N ×1; neighbours 1 N at 1.22 Å, 1 F at 1.38 Å
N ×1; neighbours 1 N at 1.22 Å, 1 F at 1.38 Å
N ×1; neighbours 1 N at 1.23 Å, 1 F at 1.38 Å
N ×1; neighbours 1 N at 1.22 Å, 1 F at 1.38 Å
N ×1; neighbours 1 N at 1.22 Å, 1 F at 1.38 Å
F ×1; neighbours 1 N at 1.38 Å
F ×1; neighbours 1 N at 1.38 Å
F ×1; neighbours 1 N at 1.38 Å
F ×1; neighbours 1 N at 1.38 Å
F ×1; neighbours 1 N at 1.38 Å
F ×1; neighbours 1 N at 1.38 Å
F ×1; neighbours 1 N at 1.38 Å
F ×1; neighbours 1 N at 1.38 Å
F ×1; neighbours 2 Be at 1.56 Å
F ×1; neighbours 2 Be at 1.56 Å
F ×1; neighbours 2 Be at 1.56 Å
F ×1; neighbours 2 Be at 1.56 Å
F ×1; neighbours 2 Be at 1.56 Å
F ×1; neighbours 2 Be at 1.56 Å
F ×1; neighbours 2 Be at 1.56 Å
F ×1; neighbours 2 Be at 1.56 Å
Volume 92.8 Å³ per formula unit, formation energy -1.371 eV/atom

### Be2NiN2F14
Space group P1 (No. 1), 38 atoms in the conventional cell
Cell: a = 5.038 Å, b = 7.652 Å, c = 13.197 Å, α = 90.61 °, β = 90.94 °, γ = 98.12 °
Be ×1; neighbours 4 F at 1.45–1.72 Å
Be ×1; neighbours 4 F at 1.45–1.73 Å
Be ×1; neighbours 4 F at 1.45–1.74 Å
Be ×1; neighbours 4 F at 1.45–1.73 Å
Ni ×1; neighbours 6 F at 1.74–2.04 Å
Ni ×1; neighbours 6 F at 1.73–2.03 Å
N ×1; neighbours 3 F at 1.32–1.50 Å
N ×1; neighbours 3 F at 1.33–1.49 Å
N ×1; neighbours 3 F at 1.32–1.51 Å
N ×1; neighbours 3 F at 1.33–1.49 Å
F ×1; neighbours 1 N at 1.33 Å
F ×1; neighbours 1 N at 1.33 Å
F ×1; neighbours 1 N at 1.33 Å
F ×1; neighbours 1 N at 1.33 Å
F ×1; neighbours 2 Be at 1.56 Å
F ×1; neighbours 2 Be at 1.56 Å
F ×1; neighbours 2 Be at 1.56 Å
F ×1; neighbours 2 Be at 1.56–1.58 Å
F ×1; neighbours 1 Ni at 1.74 Å
F ×1; neighbours 1 Ni at 1.74 Å
F ×1; neighbours 1 Ni at 1.73 Å
F ×1; neighbours 1 Ni at 1.74 Å
F ×1; neighbours 1 N at 1.50 Å, 1 Be at 1.72 Å
F ×1; neighbours 1 N at 1.49 Å, 1 Be at 1.73 Å
F ×1; neighbours 1 N at 1.51 Å, 1 Be at 1.74 Å
F ×1; neighbours 1 N at 1.49 Å, 1 Be at 1.73 Å
F ×1; neighbours 1 N at 1.32 Å
F ×1; neighbours 1 N at 1.33 Å
F ×1; neighbours 1 N at 1.32 Å
F ×1; neighbours 1 N at 1.33 Å
F ×1; neighbours 1 Ni at 1.74 Å
F ×1; neighbours 1 Ni at 1.74 Å
F ×1; neighbours 1 Ni at 1.75 Å
F ×1; neighbours 1 Ni at 1.74 Å
F ×1; neighbours 1 Be at 1.45 Å, 1 Ni at 2.04 Å
F ×1; neighbours 1 Be at 1.45 Å, 1 Ni at 2.03 Å
F ×1; neighbours 1 Be at 1.45 Å, 1 Ni at 2.03 Å
F ×1; neighbours 1 Be at 1.45 Å, 1 Ni at 2.02 Å
Volume 251.8 Å³ per formula unit, formation energy -1.470 eV/atom